## Relaxed crystal structure (computed, from a machine-learned potential, ±0.03 eV per atom)

### SrCaInVO6
Space group F-43m (No. 216), 40 atoms in the conventional cell
Cell: a = 7.878 Å
Sr ×4 at 0.0000 0.0000 0.0000
Ca ×4 at 0.5000 0.0000 0.0000
V ×4 at 0.2500 0.7500 0.7500
In ×4 at 0.2500 0.2500 0.7500
O ×24 at 0.4853 0.2500 0.2500
Volume 122.2 Å³ per formula unit, formation energy -26.17 eV per formula unit